## Crystal structure (computed, from a machine-learned potential, ±0.03 eV/atom)

### ZnCe3AlS7
Space group P6_3 (No. 173), 24 atoms in the conventional cell
Cell: a = 10.003 Å, c = 6.056 Å
Ce ×6 at 0.8561 0.2313 0.7570
Al ×2 at 0.6667 0.3333 0.3349
Zn ×2 at 0.0000 0.0000 0.0012
S ×6 at 0.9061 0.1455 0.2037
S ×6 at 0.5780 0.0979 0.4816
S ×2 at 0.6667 0.3333 0.9700
Volume 262.4 Å³ per formula unit, formation energy −1.987 eV/atom

* * *

## Crystal structure (±0.7 kcal/mol per atom)

LiV3P6O20
Space group P2_1 (No. 4), 60 atoms in the conventional cell
Cell: a = 8.282 Å, b = 12.073 Å, c = 8.404 Å, β = 105.63 °
Li ×2 at 0.5259 0.2422 0.1658
V ×2 at 0.8859 0.2714 0.3530
V ×2 at 0.2210 0.4984 0.2619
V ×2 at 0.3112 0.9932 0.2124
P ×2 at 0.6160 0.5699 0.4046
P ×2 at 0.9172 0.9401 0.1280
P ×2 at 0.7101 0.0322 0.3249
P ×2 at 0.7919 0.4683 0.1952
P ×2 at 0.8643 0.2617 0.7492
P ×2 at 0.2722 0.2336 0.3474
O ×2 at 0.7517 0.0360 0.5085
O ×2 at 0.9760 0.4337 0.2521
O ×2 at 0.7661 0.5614 0.3205
O ×2 at 0.8479 0.9536 0.2838
O ×2 at 0.6344 0.6941 0.4679
O ×2 at 0.9624 0.8133 0.1368
O ×2 at 0.7009 0.3616 0.2272
O ×2 at 0.7284 0.1486 0.2584
O ×2 at 0.3437 0.9923 0.4520
O ×2 at 0.9309 0.5110 0.8414
O ×2 at 0.7218 0.5135 0.0275
O ×2 at 0.5480 0.9786 0.2363
O ×2 at 0.7854 0.9593 0.9706
O ×2 at 0.4548 0.5566 0.2769
O ×2 at 0.3180 0.3526 0.3378
O ×2 at 0.8786 0.1424 0.8004
O ×2 at 0.1230 0.7790 0.4279
O ×2 at 0.9128 0.7107 0.6706
O ×2 at 0.7246 0.3257 0.7876
O ×2 at 0.3432 0.1646 0.2313
Volume 404.7 Å³ per formula unit, formation energy -1738 kcal/mol